# Relaxed crystal structures (computed, ±1.2 kcal/mol per atom)

Zn3TeO6
Space group C2/c (No. 15), 120 atoms in the conventional cell
Cell: a = 14.844 Å, b = 8.809 Å, c = 10.313 Å, β = 92.94 °
Zn ×4 at 0.0000 0.2009 0.7500
Zn ×8 at 0.9734 0.6500 0.9483
Zn ×8 at 0.1372 0.8617 0.7577
Zn ×8 at 0.2962 0.6377 0.5729
Zn ×8 at 0.8374 0.2644 0.9420
Te ×4 at 0.0000 0.0000 0.0000
Te ×8 at 0.8359 0.4976 0.6959
O ×8 at 0.0710 0.8400 0.9288
O ×8 at 0.0737 0.5024 0.9278
O ×8 at 0.1098 0.6565 0.7009
O ×8 at 0.2247 0.6535 0.9025
O ×8 at 0.8995 0.3444 0.7957
O ×8 at 0.7431 0.4800 0.8199
O ×8 at 0.7636 0.3495 0.6021
O ×8 at 0.4290 0.4784 0.3429
O ×8 at 0.9271 0.8373 0.0609
Volume 112.2 Å³ per formula unit, formation energy -374 kcal/mol

---

WTeBr9
Space group P2_1/m (No. 11), 22 atoms in the conventional cell
Cell: a = 6.456 Å, b = 11.140 Å, c = 9.785 Å, β = 103.15 °
Te ×2 at 0.7628 0.2500 0.0398
W ×2 at 0.6379 0.2500 0.6373
Br ×4 at 0.4685 0.5943 0.1962
Br ×2 at 0.7237 0.7500 0.5013
Br ×2 at 0.5331 0.7500 0.8347
Br ×2 at 0.9961 0.7500 0.1907
Br ×4 at 0.2461 0.9112 0.4916
Br ×4 at 0.0318 0.9177 0.8232
Volume 342.7 Å³ per formula unit, formation energy -103 kcal/mol

---

Ba2HB5O10
Space group P2_1/c (No. 14), 72 atoms in the conventional cell
Cell: a = 6.595 Å, b = 8.575 Å, c = 14.587 Å, β = 93.22 °
Ba ×4 at 0.4951 0.6501 0.1073
Ba ×4 at 0.0447 0.4839 0.2816
B ×4 at 0.7897 0.7627 0.3895
B ×4 at 0.5405 0.3220 0.1927
B ×4 at 0.1667 0.6884 0.9220
B ×4 at 0.9433 0.8119 0.5503
B ×4 at 0.5598 0.5391 0.3285
H ×4 at 0.5986 0.0151 0.0543
O ×4 at 0.3295 0.3651 0.1714
O ×4 at 0.5766 0.9537 0.1080
O ×4 at 0.7356 0.6012 0.3802
O ×4 at 0.6337 0.4230 0.2632
O ×4 at 0.3564 0.6517 0.8990
O ×4 at 0.5646 0.1598 0.2184
O ×4 at 0.0089 0.7800 0.3610
O ×4 at 0.9216 0.6827 0.1402
O ×4 at 0.7826 0.8163 0.4857
O ×4 at 0.1387 0.6953 0.0155
Volume 205.9 Å³ per formula unit, formation energy -1187 kcal/mol